Relaxed crystal structures (calculated, ±0.05 eV/atom)

### Li3Mn2P3O12
Space group P2_12_12 (No. 18), 80 atoms in the conventional cell
Cell: a = 8.586 Å, b = 11.684 Å, c = 8.849 Å
Li ×4 at 0.0230 0.1788 0.4564; neighbours 4 O at 1.90–1.94 Å
Li ×4 at 0.6944 0.2105 0.8112; neighbours 5 O at 1.92–2.22 Å
Li ×4 at 0.0227 0.3197 0.9394; neighbours 4 O at 1.83–2.00 Å
Mn ×4 at 0.7105 0.1151 0.4998; neighbours 6 O at 1.87–2.23 Å
Mn ×4 at 0.7058 0.3876 0.0157; neighbours 6 O at 1.88–2.36 Å
P ×2 at 0.5000 0.5000 0.3061; neighbours 4 O at 1.51–1.56 Å
P ×4 at 0.6404 0.8538 0.3622; neighbours 4 O at 1.51–1.55 Å
P ×2 at 0.5000 0.0000 0.8089; neighbours 4 O at 1.51–1.55 Å
P ×4 at 0.3653 0.3535 0.8612; neighbours 4 O at 1.51–1.56 Å
O ×4 at 0.8914 0.5759 0.2810; neighbours 1 P at 1.51 Å, 1 Li at 1.92 Å, 1 Mn at 2.18 Å
O ×4 at 0.8622 0.1665 0.3069; neighbours 1 P at 1.51 Å, 1 Li at 1.92 Å, 1 Mn at 2.23 Å
O ×4 at 0.3160 0.0249 0.4015; neighbours 1 P at 1.51 Å, 1 Mn at 1.87 Å
O ×4 at 0.4065 0.4203 0.4141; neighbours 1 P at 1.56 Å, 1 Mn at 1.89 Å, 1 Li at 1.91 Å
O ×4 at 0.5173 0.1787 0.4306; neighbours 1 P at 1.53 Å, 1 Mn at 1.92 Å, 1 Li at 1.94 Å
O ×4 at 0.2316 0.2280 0.4237; neighbours 1 P at 1.55 Å, 2 Li at 1.90–2.22 Å, 1 Mn at 1.96 Å
O ×4 at 0.8942 0.9240 0.7853; neighbours 1 P at 1.51 Å, 1 Mn at 2.00 Å
O ×4 at 0.8590 0.3321 0.8072; neighbours 1 P at 1.52 Å, 2 Li at 1.83–2.01 Å, 1 Mn at 2.36 Å
O ×4 at 0.3307 0.4754 0.9070; neighbours 1 P at 1.51 Å, 1 Mn at 1.89 Å
O ×4 at 0.4089 0.0799 0.9180; neighbours 1 P at 1.55 Å, 1 Mn at 1.88 Å, 1 Li at 1.98 Å
O ×4 at 0.5283 0.3148 0.9209; neighbours 1 P at 1.56 Å, 1 Mn at 1.94 Å, 2 Li at 2.00–2.11 Å
O ×4 at 0.2414 0.2790 0.9444; neighbours 1 P at 1.56 Å, 2 Li at 1.94–2.20 Å, 1 Mn at 2.00 Å
Volume 221.9 Å³ per formula unit, formation energy -2.469 eV/atom

---

### Cr4Al8Si3
Space group P-1 (No. 2), 15 atoms in the conventional cell
Cell: a = 4.912 Å, b = 5.149 Å, c = 8.831 Å, α = 106.52 °, β = 90.32 °, γ = 101.04 °
Al ×2 at 0.0590 0.6683 0.8212; neighbours 3 Cr at 2.41–2.77 Å, 6 Al at 2.56–3.02 Å, 1 Si at 2.72 Å
Al ×2 at 0.5848 0.8404 0.8756; neighbours 4 Cr at 2.54–2.74 Å, 5 Al at 2.56–2.68 Å, 1 Si at 2.89 Å
Al ×2 at 0.1715 0.2128 0.8651; neighbours 1 Si at 2.50 Å, 4 Cr at 2.53–2.56 Å, 5 Al at 2.64–2.94 Å
Al ×2 at 0.4942 0.4035 0.6297; neighbours 4 Cr at 2.58–2.78 Å, 4 Al at 2.61–3.02 Å, 3 Si at 2.74–2.86 Å
Cr ×2 at 0.3220 0.8837 0.6230; neighbours 4 Si at 2.27–2.65 Å, 6 Al at 2.53–2.78 Å, 2 Cr at 3.15–3.19 Å
Cr ×2 at 0.6983 0.3544 0.9003; neighbours 9 Al at 2.41–2.77 Å, 1 Si at 2.68 Å, 3 Cr at 2.97–3.30 Å
Si ×1 at 0.0000 0.5000 0.5000; neighbours 2 Cr at 2.27 Å, 6 Al at 2.72–2.86 Å
Si ×2 at 0.1603 0.9583 0.3744; neighbours 4 Cr at 2.49–2.68 Å, 3 Al at 2.50–2.89 Å
Volume 209.8 Å³ per formula unit, formation energy -0.119 eV/atom

---

### CuSm2Se2F
Space group C2/m (No. 12), 12 atoms in the conventional cell
Cell: a = 7.753 Å, b = 6.018 Å, c = 6.382 Å, β = 107.21 °
Sm ×4 at 0.2087 0.0000 0.2792; neighbours 1 F at 2.28 Å, 5 Se at 3.12–3.21 Å
Cu ×2 at 0.5000 0.0000 0.0000; neighbours 2 Se at 2.29 Å
Se ×4 at 0.2061 0.0000 0.7819; neighbours 1 Cu at 2.29 Å, 5 Sm at 3.12–3.21 Å
F ×2 at 0.5000 0.0000 0.5000; neighbours 2 Sm at 2.28 Å
Volume 142.2 Å³ per formula unit, formation energy -2.019 eV/atom

---

### Sr2CaI6
Space group Pbcn (No. 60), 36 atoms in the conventional cell
Cell: a = 7.237 Å, b = 26.999 Å, c = 8.053 Å
Sr ×4 at 0.5000 0.9521 0.7500; neighbours 6 I at 3.24–3.26 Å
Sr ×4 at 0.5000 0.7146 0.2500; neighbours 6 I at 3.24–3.26 Å
Ca ×4 at 0.5000 0.6188 0.7500; neighbours 6 I at 3.11–3.13 Å
I ×8 at 0.7557 0.9621 0.0812; neighbours 1 Ca at 3.12 Å, 2 Sr at 3.26 Å
I ×8 at 0.7532 0.8001 0.0817; neighbours 1 Ca at 3.13 Å, 2 Sr at 3.24 Å
I ×8 at 0.7469 0.6301 0.0643; neighbours 1 Ca at 3.11 Å, 2 Sr at 3.24–3.26 Å
Volume 393.3 Å³ per formula unit, formation energy -1.895 eV/atom

* * *

Dy2CuIn3
Space group Pmm2 (No. 25), 6 atoms in the conventional cell
Cell: a = 3.547 Å, b = 4.694 Å, c = 8.161 Å
Dy ×1 at 0.0000 0.5000 0.0115
Dy ×1 at 0.0000 0.0000 0.4939
In ×1 at 0.5000 0.0000 0.8368
In ×1 at 0.5000 0.0000 0.1822
In ×1 at 0.5000 0.5000 0.6479
Cu ×1 at 0.5000 0.5000 0.3277
Volume 135.9 Å³ per formula unit, formation energy -0.541 eV/atom

YZn5
Space group P6_3/mmc (No. 194), 36 atoms in the conventional cell
Cell: a = 8.854 Å, c = 9.013 Å
Y ×6 at 0.8113 0.6226 0.7500
Zn ×2 at 0.0000 0.0000 0.0000
Zn ×4 at 0.6667 0.3333 0.9846
Zn ×6 at 0.5000 0.0000 0.0000
Zn ×6 at 0.4320 0.8640 0.7500
Zn ×12 at 0.1612 0.3223 0.9077
Volume 102.0 Å³ per formula unit, formation energy -0.287 eV/atom
Same arrangement of atoms: TmZn5, LuZn5, ErZn5, ThCd5

YbBr2
Space group P4_2/mnm (No. 136), 6 atoms in the conventional cell
Cell: a = 6.796 Å, c = 4.380 Å
Yb ×2 at 0.5000 0.5000 0.5000
Br ×4 at 0.8018 0.1982 0.5000
Volume 101.1 Å³ per formula unit, formation energy -2.230 eV/atom
Same arrangement of atoms: PbO2, HoBr2, ScI2, MgH2

Ba2V3O9
Space group P2_1 (No. 4), 28 atoms in the conventional cell
Cell: a = 8.050 Å, b = 5.972 Å, c = 9.235 Å, β = 114.10 °
Ba ×2 at 0.3092 0.2441 0.9115
Ba ×2 at 0.7204 0.2742 0.7364
V ×2 at 0.0224 0.0382 0.5113
V ×2 at 0.9673 0.2534 0.1748
V ×2 at 0.5735 0.2444 0.3163
O ×2 at 0.1804 0.7618 0.5609
O ×2 at 0.5138 0.0251 0.1899
O ×2 at 0.5044 0.9753 0.7978
O ×2 at 0.8275 0.7399 0.4271
O ×2 at 0.0159 0.4991 0.2912
O ×2 at 0.0940 0.2342 0.0702
O ×2 at 0.5339 0.7075 0.5654
O ×2 at 0.0007 0.5089 0.7101
O ×2 at 0.7487 0.2648 0.0470
Volume 202.6 Å³ per formula unit, formation energy -2.882 eV/atom